Crystal structures (calculated, from a machine-learned potential, ±0.05 eV/atom)

ZrC
Space group F-43m (No. 216), 8 atoms in the conventional cell
Cell: a = 5.067 Å
Zr ×4 at 0.0000 0.0000 0.0000; neighbours 4 C at 2.19 Å, 12 Zr at 3.58 Å
C ×4 at 0.2500 0.7500 0.7500; neighbours 4 Zr at 2.19 Å
Volume 32.5 Å³ per formula unit, formation energy -0.292 eV/atom
Same arrangement of atoms: IrC, MoP, PdC, AgC

---

In3SbTe2
Space group Immm (No. 71), 12 atoms in the conventional cell
Cell: a = 4.310 Å, b = 6.083 Å, c = 12.963 Å
In ×2 at 0.0000 0.0000 0.0000; neighbours 2 Sb at 3.04 Å, 4 Te at 3.11 Å
In ×4 at 0.0000 0.0000 0.6591; neighbours 2 Sb at 2.98 Å, 4 Te at 3.05–3.07 Å
Sb ×2 at 0.0000 0.5000 0.0000; neighbours 6 In at 2.98–3.04 Å
Te ×4 at 0.0000 0.5000 0.6726; neighbours 6 In at 3.05–3.11 Å
Volume 169.9 Å³ per formula unit, formation energy -0.274 eV/atom

---

Li3VO3F2
Space group Cm (No. 8), 18 atoms in the conventional cell
Cell: a = 10.264 Å, b = 3.318 Å, c = 7.148 Å, β = 129.95 °
Li ×2 at 0.9068 0.0000 0.3762; neighbours 3 F at 1.85–1.88 Å, 2 O at 2.11–2.30 Å
Li ×2 at 0.2454 0.0000 0.5416; neighbours 2 F at 1.88–1.92 Å, 3 O at 2.00–2.14 Å
Li ×2 at 0.2045 0.5000 0.8139; neighbours 2 F at 1.83 Å, 3 O at 1.99–2.43 Å
V ×2 at 0.0541 0.0000 0.0124; neighbours 4 O at 1.65–1.84 Å, 1 F at 2.24 Å
O ×2 at 0.3661 0.5000 0.7330; neighbours 1 V at 1.66 Å, 3 Li at 2.00–2.08 Å
O ×2 at 0.6324 0.0000 0.0135; neighbours 2 V at 1.84 Å, 2 Li at 1.99–2.30 Å
O ×2 at 0.0003 0.0000 0.1858; neighbours 1 V at 1.65 Å, 3 Li at 2.11–2.43 Å
F ×2 at 0.1306 0.0000 0.6736; neighbours 4 Li at 1.83–1.92 Å
F ×2 at 0.8219 0.5000 0.3637; neighbours 3 Li at 1.85–1.88 Å, 1 V at 2.24 Å
Volume 93.3 Å³ per formula unit, formation energy -2.733 eV/atom

* * *

Crystal structure (±0.7 kcal/mol per atom)

### BaYFeO4
Space group Pnma (No. 62), 56 atoms in the conventional cell
Cell: a = 13.084 Å, b = 5.669 Å, c = 10.204 Å
Ba ×4 at 0.2115 0.2500 0.3262; neighbours 11 O at 2.69–3.19 Å
Ba ×4 at 0.4145 0.2500 0.6039; neighbours 12 O at 2.71–3.22 Å
Y ×4 at 0.4143 0.2500 0.9855; neighbours 7 O at 2.29–2.35 Å
Y ×4 at 0.1429 0.2500 0.6910; neighbours 7 O at 2.23–2.38 Å
Fe ×4 at 0.4690 0.2500 0.2845; neighbours 5 O at 1.85–2.03 Å
Fe ×4 at 0.1901 0.2500 0.9771; neighbours 6 O at 1.95–2.10 Å
O ×4 at 0.5873 0.2500 0.3839; neighbours 2 Fe at 1.85–1.95 Å, 4 Ba at 2.69–3.19 Å
O ×4 at 0.2910 0.2500 0.8176; neighbours 1 Fe at 2.10 Å, 2 Y at 2.33–2.35 Å, 3 Ba at 2.71–2.84 Å
O ×8 at 0.0059 0.5098 0.6407; neighbours 1 Fe at 2.03 Å, 3 Y at 2.29–2.38 Å, 2 Ba at 3.17–3.22 Å
O ×8 at 0.2184 0.5091 0.5583; neighbours 1 Fe at 2.00 Å, 2 Y at 2.23–2.33 Å, 3 Ba at 2.79–3.19 Å
O ×8 at 0.1111 0.9988 0.8691; neighbours 2 Fe at 1.96–2.08 Å, 1 Y at 2.35 Å, 3 Ba at 2.75–2.95 Å
Volume 94.6 Å³ per formula unit, formation energy -483 kcal/mol